Crystal structures (calculated, machine-learned potential, ±5 kJ/mol per atom)

KVPO5
Space group P2_12_12_1 (No. 19), 32 atoms in the conventional cell
Cell: a = 7.254 Å, b = 7.578 Å, c = 8.369 Å
K ×4 at 0.3826 0.5346 0.2577; neighbours 9 O at 2.65–3.25 Å
V ×4 at 0.3824 0.9440 0.6183; neighbours 5 O at 1.60–2.02 Å
P ×4 at 0.1234 0.1901 0.4060; neighbours 4 O at 1.52–1.55 Å
O ×4 at 0.1756 0.0986 0.5625; neighbours 1 P at 1.53 Å, 1 V at 1.96 Å, 2 K at 2.79–3.25 Å
O ×4 at 0.4286 0.6201 0.9441; neighbours 1 P at 1.52 Å, 1 V at 1.98 Å, 2 K at 2.72–2.98 Å
O ×4 at 0.5320 0.9071 0.8149; neighbours 1 P at 1.55 Å, 1 V at 1.99 Å, 1 K at 2.65 Å
O ×4 at 0.4127 0.8028 0.4794; neighbours 1 V at 1.60 Å, 2 K at 2.76–3.04 Å
O ×4 at 0.2204 0.8228 0.7804; neighbours 1 P at 1.55 Å, 1 V at 2.02 Å, 2 K at 2.70–2.82 Å
Volume 115.0 Å³ per formula unit, formation energy -2009 kJ/mol

Fe3TiSn2P6O24
Space group R3 (No. 146), 108 atoms in the conventional cell
Cell: a = 8.479 Å, c = 21.851 Å
Ti ×3 at 0.6667 0.3333 0.4787; neighbours 6 O at 1.90–1.93 Å
Fe ×3 at 0.3333 0.6667 0.5150; neighbours 6 O at 1.89–2.07 Å
Fe ×3 at 0.0000 0.0000 0.6490; neighbours 6 O at 1.94–2.11 Å
Fe ×3 at 0.0000 0.0000 0.3513; neighbours 6 O at 1.93–2.07 Å
Sn ×3 at 0.3333 0.6667 0.6553; neighbours 6 O at 2.25–2.74 Å
Sn ×3 at 0.0000 0.0000 0.4984; neighbours 6 O at 2.28–2.30 Å
P ×9 at 0.3751 0.0447 0.5826; neighbours 4 O at 1.51–1.55 Å
P ×9 at 0.3282 0.3731 0.4188; neighbours 4 O at 1.51–1.56 Å
O ×9 at 0.5314 0.8681 0.3592; neighbours 1 P at 1.52 Å, 1 Fe at 1.94 Å
O ×9 at 0.3744 0.8628 0.5794; neighbours 1 P at 1.54 Å, 1 Fe at 2.07 Å, 1 Sn at 2.25 Å
O ×9 at 0.4674 0.1608 0.5266; neighbours 1 P at 1.52 Å, 1 Ti at 1.90 Å
O ×9 at 0.1752 0.0049 0.5797; neighbours 1 P at 1.55 Å, 1 Fe at 2.11 Å, 1 Sn at 2.30 Å
O ×9 at 0.2834 0.4500 0.4742; neighbours 1 P at 1.51 Å, 1 Fe at 1.89 Å
O ×9 at 0.5099 0.3767 0.4257; neighbours 1 P at 1.53 Å, 1 Ti at 1.93 Å, 1 Sn at 2.74 Å
O ×9 at 0.1756 0.1686 0.4184; neighbours 1 P at 1.56 Å, 1 Fe at 2.07 Å, 1 Sn at 2.28 Å
O ×9 at 0.8641 0.3295 0.6419; neighbours 1 P at 1.51 Å, 1 Fe at 1.93 Å
Volume 453.5 Å³ per formula unit, formation energy -7948 kJ/mol

Al2O3
Space group R3m (No. 160), 15 atoms in the conventional cell
Cell: a = 2.992 Å, c = 17.281 Å
Al ×3 at 0.6667 0.3333 0.1403; neighbours 6 O at 1.96–1.98 Å
Al ×3 at 0.0000 0.0000 0.3066; neighbours 5 O at 1.73–1.95 Å
O ×3 at 0.6667 0.3333 0.3053; neighbours 3 Al at 1.73 Å
O ×3 at 0.3333 0.6667 0.0846; neighbours 4 Al at 1.92–1.98 Å
O ×3 at 0.0000 0.0000 0.1936; neighbours 4 Al at 1.95 Å
Volume 44.7 Å³ per formula unit, formation energy -1631 kJ/mol

BN
Space group Cc (No. 9), 16 atoms in the conventional cell
Cell: a = 3.182 Å, b = 9.413 Å, c = 4.329 Å, β = 105.76 °
B ×4 at 0.9988 0.5656 0.9997; neighbours 3 N at 1.44–1.46 Å
B ×4 at 0.1291 0.6932 0.5081; neighbours 3 N at 1.43–1.48 Å
N ×4 at 0.9186 0.6956 0.1596; neighbours 3 B at 1.43–1.48 Å
N ×4 at 0.0546 0.5657 0.6787; neighbours 3 B at 1.44–1.46 Å
Volume 15.6 Å³ per formula unit, formation energy -220 kJ/mol

NbOF3
Space group P-1 (No. 2), 20 atoms in the conventional cell
Cell: a = 6.135 Å, b = 7.638 Å, c = 8.664 Å, α = 101.83 °, β = 104.82 °, γ = 113.26 °
Nb ×2 at 0.5113 0.5329 0.2053; neighbours 2 O at 1.78–2.04 Å, 4 F at 1.85–2.27 Å
Nb ×2 at 0.3444 0.0899 0.3694; neighbours 2 O at 1.78–2.05 Å, 4 F at 1.84–2.18 Å
O ×2 at 0.5729 0.7176 0.3956; neighbours 2 Nb at 1.78–2.05 Å
O ×2 at 0.4376 0.2918 0.2882; neighbours 2 Nb at 1.78–2.04 Å
F ×2 at 0.5557 0.6809 0.0467; neighbours 2 Nb at 1.96–2.27 Å
F ×2 at 0.3016 0.8810 0.1940; neighbours 1 Nb at 1.84 Å
F ×2 at 0.1588 0.4111 0.1009; neighbours 1 Nb at 1.85 Å
F ×2 at 0.8339 0.5519 0.2459; neighbours 1 Nb at 1.86 Å
F ×2 at 0.9987 0.9925 0.6787; neighbours 1 Nb at 1.84 Å
F ×2 at 0.6912 0.1175 0.4887; neighbours 2 Nb at 2.02–2.18 Å
Volume 84.6 Å³ per formula unit, formation energy -1474 kJ/mol

LiFeS2
Space group P-3m1 (No. 164), 4 atoms in the conventional cell
Cell: a = 3.390 Å, c = 5.766 Å
Li ×1 at 0.0000 0.0000 0.5000; neighbours 6 S at 2.55 Å
Fe ×1 at 0.0000 0.0000 0.0000; neighbours 6 S at 2.32 Å
S ×2 at 0.3333 0.6667 0.2154; neighbours 3 Fe at 2.32 Å, 3 Li at 2.55 Å
Volume 57.4 Å³ per formula unit, formation energy -317 kJ/mol

Eu2SO6
Space group C2/c (No. 15), 36 atoms in the conventional cell
Cell: a = 13.658 Å, b = 4.164 Å, c = 8.066 Å, β = 107.52 °
Eu ×8 at 0.6691 0.0080 0.5840; neighbours 9 O at 2.27–3.15 Å
S ×4 at 0.0000 0.9469 0.7500; neighbours 4 O at 1.46–1.48 Å
O ×8 at 0.7455 0.5171 0.6229; neighbours 4 Eu at 2.27–2.34 Å
O ×8 at 0.9994 0.7367 0.6016; neighbours 1 S at 1.48 Å, 2 Eu at 2.55 Å
O ×8 at 0.5928 0.6453 0.7962; neighbours 1 S at 1.46 Å, 3 Eu at 2.66–3.15 Å
Volume 109.4 Å³ per formula unit, formation energy -2442 kJ/mol

Na2Ba6Cr2Ru2O17
Space group Ama2 (No. 40), 116 atoms in the conventional cell
Cell: a = 29.503 Å, b = 10.058 Å, c = 5.812 Å
Ba ×8 at 0.9069 0.1686 0.5034; neighbours 10 O at 2.66–3.05 Å
Ba ×8 at 0.6794 0.8345 0.4953; neighbours 11 O at 2.75–3.51 Å
Ba ×4 at 0.7500 0.0011 0.9959; neighbours 12 O at 2.90–2.96 Å
Ba ×4 at 0.5000 0.0000 0.0451; neighbours 10 O at 2.79–3.40 Å
Na ×8 at 0.8756 0.5014 0.4993; neighbours 6 O at 2.22–2.36 Å
Cr ×8 at 0.4482 0.1650 0.5068; neighbours 4 O at 1.68–1.71 Å
Ru ×8 at 0.7958 0.1678 0.4964; neighbours 6 O at 1.87–2.06 Å, 1 Ru at 2.70 Å
O ×8 at 0.8300 0.0907 0.2612; neighbours 1 Ru at 1.87 Å, 1 Na at 2.22 Å, 4 Ba at 2.78–2.96 Å
O ×4 at 0.2500 0.9861 0.4959; neighbours 2 Ru at 2.05 Å, 4 Ba at 2.76–2.91 Å
O ×8 at 0.6698 0.0884 0.7307; neighbours 1 Ru at 1.88 Å, 1 Na at 2.23 Å, 4 Ba at 2.74–2.96 Å
O ×8 at 0.9267 0.6770 0.5140; neighbours 1 Cr at 1.71 Å, 1 Na at 2.32 Å, 4 Ba at 2.81–3.51 Å
O ×8 at 0.0038 0.8327 0.4442; neighbours 1 Cr at 1.68 Å, 3 Ba at 2.66–3.40 Å
O ×8 at 0.9228 0.9156 0.2821; neighbours 1 Cr at 1.71 Å, 1 Na at 2.32 Å, 4 Ba at 2.79–3.36 Å
O ×8 at 0.3302 0.6754 0.4968; neighbours 1 Ru at 1.87 Å, 1 Na at 2.23 Å, 4 Ba at 2.75–2.96 Å
O ×4 at 0.7500 0.2454 0.2665; neighbours 2 Ru at 2.05 Å, 4 Ba at 2.76–2.92 Å
O ×8 at 0.9313 0.9117 0.7524; neighbours 1 Cr at 1.70 Å, 1 Na at 2.36 Å, 3 Ba at 2.79–3.05 Å
O ×4 at 0.7500 0.2444 0.7284; neighbours 2 Ru at 2.06 Å, 4 Ba at 2.75–2.91 Å
Volume 431.2 Å³ per formula unit, formation energy -6641 kJ/mol